Relaxed crystal structures (computed, ±0.03 eV/atom)

ZnMn2P2O10
Space group Fddd (No. 70), 120 atoms in the conventional cell, origin choice 2
Cell: a = 6.884 Å, b = 10.862 Å, c = 15.923 Å
Mn ×16 at 0.7500 0.7500 0.5000; neighbours 6 O at 1.76–2.01 Å
Zn ×8 at 0.6250 0.1250 0.6250; neighbours 4 O at 2.14 Å
P ×16 at 0.8750 0.8750 0.6641; neighbours 4 O at 1.52–1.55 Å
O ×32 at 0.5514 0.8651 0.5289; neighbours 1 P at 1.52 Å, 1 Mn at 1.91 Å
O ×16 at 0.3750 0.8750 0.7958; neighbours 2 Mn at 1.76 Å
O ×32 at 0.0964 0.0108 0.8568; neighbours 1 P at 1.55 Å, 1 Mn at 2.01 Å, 1 Zn at 2.14 Å
Volume 148.8 Å³ per formula unit, formation energy -2.030 eV/atom

ZnMn3P4O14
Space group P2_1/c (No. 14), 44 atoms in the conventional cell
Cell: a = 7.429 Å, b = 7.322 Å, c = 9.819 Å, β = 114.02 °
Mn ×4 at 0.1898 0.1200 0.0241; neighbours 6 O at 2.09–2.36 Å
Mn ×2 at 0.0000 0.0000 0.5000; neighbours 6 O at 2.11–2.37 Å
Zn ×2 at 0.5000 0.0000 0.5000; neighbours 4 O at 2.08–2.11 Å
P ×4 at 0.5921 0.8979 0.1950; neighbours 4 O at 1.49–1.60 Å
P ×4 at 0.8529 0.2064 0.1814; neighbours 4 O at 1.51–1.60 Å
O ×4 at 0.7791 0.3846 0.0978; neighbours 1 P at 1.52 Å, 1 Zn at 2.08 Å, 1 Mn at 2.37 Å
O ×4 at 0.2752 0.3735 0.1390; neighbours 1 P at 1.53 Å, 2 Mn at 2.13–2.15 Å
O ×4 at 0.6250 0.7507 0.0983; neighbours 1 P at 1.52 Å, 1 Zn at 2.11 Å, 1 Mn at 2.36 Å
O ×4 at 0.6604 0.0853 0.1461; neighbours 2 P at 1.60 Å
O ×4 at 0.3845 0.5658 0.6732; neighbours 1 P at 1.49 Å, 1 Mn at 2.09 Å
O ×4 at 0.0423 0.7820 0.6508; neighbours 1 P at 1.51 Å, 2 Mn at 2.11–2.22 Å
O ×4 at 0.9719 0.3998 0.6140; neighbours 1 P at 1.52 Å, 2 Mn at 2.13 Å
Volume 243.9 Å³ per formula unit, formation energy -2.422 eV/atom

* * *

### PbMn7O12
Space group P2/c (No. 13), 40 atoms in the conventional cell
Cell: a = 7.333 Å, b = 7.531 Å, c = 10.349 Å, β = 134.75 °
Mn ×2 at 0.5000 0.2773 0.7500; neighbours 6 O at 1.89–2.63 Å
Mn ×2 at 0.5000 0.2416 0.2500; neighbours 6 O at 1.92–2.66 Å
Mn ×2 at 0.0000 0.7486 0.2500; neighbours 6 O at 1.92–2.66 Å
Mn ×2 at 0.5000 0.5000 0.5000; neighbours 6 O at 1.89–1.93 Å
Mn ×2 at 0.0000 0.0000 0.5000; neighbours 6 O at 1.95–2.12 Å
Mn ×2 at 0.5000 0.0000 0.0000; neighbours 6 O at 1.95–2.12 Å
Mn ×2 at 0.0000 0.5000 0.0000; neighbours 6 O at 1.89–2.05 Å
Pb ×2 at 0.0000 0.7457 0.7500; neighbours 12 O at 2.64–2.79 Å
O ×4 at 0.6759 0.5770 0.7415; neighbours 4 Mn at 1.92–2.63 Å, 1 Pb at 2.64 Å
O ×4 at 0.6901 0.0646 0.2505; neighbours 3 Mn at 1.93–1.95 Å, 1 Pb at 2.69 Å
O ×4 at 0.1861 0.0686 0.9348; neighbours 4 Mn at 1.93–2.66 Å, 1 Pb at 2.79 Å
O ×4 at 0.1855 0.5625 0.4279; neighbours 3 Mn at 1.92–2.01 Å, 1 Pb at 2.66 Å
O ×4 at 0.8666 0.7336 0.4318; neighbours 4 Mn at 1.89–2.66 Å, 1 Pb at 2.70 Å
O ×4 at 0.5097 0.2665 0.9376; neighbours 3 Mn at 1.89–2.12 Å, 1 Pb at 2.65 Å
Volume 202.9 Å³ per formula unit, formation energy −1.910 eV/atom

### PbMnO3
Space group P2/c (No. 13), 20 atoms in the conventional cell
Cell: a = 10.230 Å, b = 5.658 Å, c = 5.168 Å, β = 99.50 °
Mn ×2 at 0.0000 0.1248 0.7500; neighbours 6 O at 1.91–1.96 Å
Mn ×2 at 0.0000 0.6248 0.7500; neighbours 6 O at 1.91–1.95 Å
Pb ×4 at 0.3775 0.2502 0.9606; neighbours 4 O at 2.27 Å
O ×4 at 0.0940 0.1242 0.1129; neighbours 3 Mn at 1.91–1.96 Å
O ×4 at 0.0940 0.6243 0.1114; neighbours 3 Mn at 1.91–1.95 Å
O ×2 at 0.5000 0.0012 0.7500; neighbours 4 Pb at 2.28 Å
O ×2 at 0.5000 0.5014 0.7500; neighbours 4 Pb at 2.27 Å
Volume 73.8 Å³ per formula unit, formation energy −1.488 eV/atom